Crystal structures (computed, ±3 kJ/mol per atom)

Mg6CdVO8
Space group P4/mmm (No. 123), 16 atoms in the conventional cell
Cell: a = 4.291 Å, c = 8.623 Å
Mg ×1 at 0.0000 0.0000 0.0000; neighbours 6 O at 2.15 Å
Mg ×1 at 0.0000 0.0000 0.5000; neighbours 6 O at 2.15 Å
Mg ×4 at 0.0000 0.5000 0.7540; neighbours 6 O at 2.12–2.19 Å
V ×1 at 0.5000 0.5000 0.0000; neighbours 6 O at 2.07–2.15 Å
Cd ×1 at 0.5000 0.5000 0.5000; neighbours 6 O at 2.15–2.24 Å
O ×2 at 0.5000 0.5000 0.7602; neighbours 1 V at 2.07 Å, 4 Mg at 2.15 Å, 1 Cd at 2.24 Å
O ×2 at 0.0000 0.0000 0.7502; neighbours 6 Mg at 2.15 Å
O ×2 at 0.0000 0.5000 0.0000; neighbours 4 Mg at 2.12–2.15 Å, 2 V at 2.15 Å
O ×2 at 0.0000 0.5000 0.5000; neighbours 2 Cd at 2.15 Å, 4 Mg at 2.15–2.19 Å
Volume 158.8 Å³ per formula unit, formation energy -4155 kJ/mol

---

MgCd2W2O8
Space group P1 (No. 1), 13 atoms in the conventional cell
Cell: a = 5.132 Å, b = 5.417 Å, c = 6.290 Å, α = 89.52 °, β = 89.05 °, γ = 78.69 °
Mg ×1 at 0.2678 0.0080 0.5944; neighbours 6 O at 2.00–2.31 Å
Cd ×1 at 0.2660 0.5025 0.8383; neighbours 6 O at 2.17–2.43 Å
Cd ×1 at 0.6826 0.4235 0.3478; neighbours 4 O at 2.13–2.34 Å
W ×1 at 0.2499 0.9989 0.1360; neighbours 6 O at 1.88–2.17 Å
W ×1 at 0.7671 0.0020 0.8325; neighbours 6 O at 1.78–2.14 Å
O ×1 at 0.0802 0.2120 0.3562; neighbours 1 W at 1.90 Å, 1 Mg at 2.00 Å, 1 Cd at 2.14 Å
O ×1 at 0.4295 0.7858 0.3509; neighbours 1 W at 1.90 Å, 1 Mg at 2.02 Å, 1 Cd at 2.13 Å
O ×1 at 0.9611 0.7926 0.6466; neighbours 1 W at 1.78 Å, 1 Mg at 2.16 Å, 1 Cd at 2.33 Å
O ×1 at 0.5417 0.2290 0.6341; neighbours 1 W at 1.97 Å, 1 Mg at 2.04 Å, 2 Cd at 2.24–2.26 Å
O ×1 at 0.0308 0.2120 0.8795; neighbours 2 W at 1.96–2.17 Å, 1 Cd at 2.17 Å, 1 Mg at 2.31 Å
O ×1 at 0.4573 0.8246 0.8582; neighbours 2 W at 2.02–2.16 Å, 1 Mg at 2.08 Å, 1 Cd at 2.17 Å
O ×1 at 0.9953 0.8052 0.0744; neighbours 2 W at 1.88–2.09 Å, 1 Cd at 2.43 Å
O ×1 at 0.5207 0.2039 0.0761; neighbours 2 W at 1.97–2.14 Å, 2 Cd at 2.34–2.40 Å
Volume 171.4 Å³ per formula unit, formation energy -2413 kJ/mol

---

MgCd2W2O8
Space group P2 (No. 3), 13 atoms in the conventional cell
Cell: a = 5.042 Å, b = 6.156 Å, c = 5.163 Å, β = 90.52 °
Mg ×1 at 0.0000 0.9088 0.5000; neighbours 6 O at 2.05–2.08 Å
Cd ×1 at 0.5000 0.6465 0.5000; neighbours 6 O at 2.19–2.42 Å
Cd ×1 at 0.0000 0.3535 0.5000; neighbours 6 O at 2.27–2.40 Å
W ×1 at 0.5000 0.1650 0.0000; neighbours 6 O at 1.83–2.19 Å
W ×1 at 0.0000 0.8346 0.0000; neighbours 6 O at 1.91–2.16 Å
O ×2 at 0.6335 0.3562 0.2404; neighbours 1 W at 1.83 Å, 2 Cd at 2.27–2.34 Å
O ×2 at 0.8695 0.6525 0.7266; neighbours 1 W at 1.91 Å, 1 Mg at 2.08 Å, 2 Cd at 2.19–2.28 Å
O ×2 at 0.7053 0.9064 0.2144; neighbours 2 W at 1.91–2.19 Å, 1 Mg at 2.08 Å, 1 Cd at 2.42 Å
O ×2 at 0.8044 0.0838 0.7758; neighbours 2 W at 1.99–2.16 Å, 1 Mg at 2.05 Å, 1 Cd at 2.40 Å
Volume 160.3 Å³ per formula unit, formation energy -2313 kJ/mol

---

MgCd2W2O8
Space group P1 (No. 1), 13 atoms in the conventional cell
Cell: a = 5.210 Å, b = 5.398 Å, c = 6.096 Å, α = 77.80 °, β = 87.74 °, γ = 79.50 °
Mg ×1 at 0.9187 0.3313 0.3193; neighbours 4 O at 1.94–1.98 Å
Cd ×1 at 0.8140 0.5483 0.7456; neighbours 6 O at 2.17–2.49 Å
Cd ×1 at 0.3287 0.5471 0.4595; neighbours 6 O at 2.11–2.62 Å
W ×1 at 0.6958 0.9749 0.1054; neighbours 6 O at 1.82–2.22 Å, 1 W at 2.63 Å
W ×1 at 0.2767 0.0118 0.8664; neighbours 6 O at 1.80–2.15 Å, 1 W at 2.63 Å
O ×1 at 0.8681 0.6931 0.3551; neighbours 1 Mg at 1.98 Å, 1 W at 2.02 Å, 2 Cd at 2.37–2.45 Å
O ×1 at 0.5944 0.2031 0.2877; neighbours 1 W at 1.82 Å, 1 Mg at 1.97 Å, 1 Cd at 2.50 Å
O ×1 at 0.0981 0.2556 0.6047; neighbours 1 Mg at 1.94 Å, 1 W at 1.98 Å, 2 Cd at 2.17–2.25 Å
O ×1 at 0.4060 0.7853 0.6942; neighbours 1 W at 1.80 Å, 2 Cd at 2.21–2.27 Å
O ×1 at 0.9440 0.8205 0.9117; neighbours 2 W at 1.91–2.15 Å, 1 Cd at 2.17 Å
O ×1 at 0.5365 0.2373 0.8238; neighbours 2 W at 1.95–2.07 Å, 2 Cd at 2.37–2.62 Å
O ×1 at 0.0217 0.1954 0.0524; neighbours 1 Mg at 1.94 Å, 2 W at 1.98–2.22 Å, 1 Cd at 2.49 Å
O ×1 at 0.4222 0.7714 0.1493; neighbours 2 W at 1.93–2.01 Å, 1 Cd at 2.11 Å
Volume 164.8 Å³ per formula unit, formation energy -2457 kJ/mol

---

Mg6CdYO8
Space group P4/mmm (No. 123), 16 atoms in the conventional cell
Cell: a = 4.442 Å, c = 9.017 Å
Y ×1 at 0.5000 0.5000 0.0000; neighbours 6 O at 2.19–2.22 Å
Mg ×1 at 0.0000 0.0000 0.0000; neighbours 6 O at 2.22–2.25 Å
Mg ×1 at 0.0000 0.0000 0.5000; neighbours 6 O at 2.22–2.26 Å
Mg ×4 at 0.0000 0.5000 0.7355; neighbours 6 O at 2.12–2.39 Å
Cd ×1 at 0.5000 0.5000 0.5000; neighbours 6 O at 2.22–2.32 Å
O ×2 at 0.5000 0.5000 0.7576; neighbours 1 Y at 2.19 Å, 4 Mg at 2.23 Å, 1 Cd at 2.32 Å
O ×2 at 0.0000 0.0000 0.7508; neighbours 6 Mg at 2.23–2.26 Å
O ×2 at 0.0000 0.5000 0.0000; neighbours 2 Y at 2.22 Å, 4 Mg at 2.22–2.39 Å
O ×2 at 0.0000 0.5000 0.5000; neighbours 4 Mg at 2.12–2.22 Å, 2 Cd at 2.22 Å
Volume 177.9 Å³ per formula unit, formation energy -4155 kJ/mol

---

Mg14CdYO16
Space group Pmmm (No. 47), 32 atoms in the conventional cell
Cell: a = 4.327 Å, b = 8.626 Å, c = 8.715 Å
Y ×1 at 0.5000 0.0000 0.0000; neighbours 6 O at 2.14–2.25 Å
Mg ×1 at 0.5000 0.5000 0.0000; neighbours 6 O at 2.07–2.16 Å
Mg ×1 at 0.5000 0.5000 0.5000; neighbours 6 O at 1.98–2.21 Å
Mg ×2 at 0.0000 0.0000 0.2616; neighbours 6 O at 2.08–2.28 Å
Mg ×2 at 0.0000 0.5000 0.2520; neighbours 6 O at 2.15–2.20 Å
Mg ×2 at 0.0000 0.2638 0.0000; neighbours 6 O at 2.04–2.28 Å
Mg ×2 at 0.0000 0.2577 0.5000; neighbours 6 O at 2.09–2.22 Å
Mg ×4 at 0.5000 0.2600 0.2568; neighbours 6 O at 2.07–2.25 Å
Cd ×1 at 0.5000 0.0000 0.5000; neighbours 6 O at 2.16–2.33 Å
O ×2 at 0.5000 0.2605 0.0000; neighbours 5 Mg at 2.07–2.24 Å, 1 Y at 2.25 Å
O ×2 at 0.5000 0.2707 0.5000; neighbours 5 Mg at 1.98–2.17 Å, 1 Cd at 2.33 Å
O ×4 at 0.0000 0.2512 0.2486; neighbours 6 Mg at 2.15–2.19 Å
O ×1 at 0.0000 0.0000 0.0000; neighbours 2 Y at 2.16 Å, 4 Mg at 2.28 Å
O ×1 at 0.0000 0.0000 0.5000; neighbours 4 Mg at 2.08–2.22 Å, 2 Cd at 2.16 Å
O ×1 at 0.0000 0.5000 0.0000; neighbours 6 Mg at 2.04–2.20 Å
O ×1 at 0.0000 0.5000 0.5000; neighbours 6 Mg at 2.09–2.16 Å
O ×2 at 0.5000 0.0000 0.2450; neighbours 1 Y at 2.14 Å, 4 Mg at 2.17–2.25 Å, 1 Cd at 2.22 Å
O ×2 at 0.5000 0.5000 0.2466; neighbours 6 Mg at 2.07–2.21 Å
Volume 325.2 Å³ per formula unit, formation energy -8945 kJ/mol